Relaxed crystal structure (computed, ±0.7 kcal/mol per atom)

### Na5Sc3ZrP6O24
Space group P1 (No. 1), 117 atoms in the conventional cell
Cell: a = 8.898 Å, b = 8.900 Å, c = 21.994 Å, α = 89.82 °, β = 89.94 °, γ = 60.09 °
Na: neighbours 6 to 8 O at 2.30–3.04 Å
Zr: neighbours 6 O at 1.99–2.15 Å
Sc: neighbours 6 O at 1.97–2.18 Å
P: neighbours 4 O at 1.51–1.57 Å
O: neighbours 1 P at 1.51–1.57 Å, 0 to 1 Sc at 1.97–2.18 Å, 0 to 3 Na at 2.30–3.04 Å, 0 to 1 Zr at 1.99–2.15 Å
Volume 503.3 Å³ per formula unit, formation energy -2707 kcal/mol